Relaxed crystal structures (calculated, ±0.05 eV/atom)

### Ce3Sn
Space group Pm-3m (No. 221), 4 atoms in the conventional cell
Cell: a = 4.871 Å
Ce ×3 at 0.5000 0.5000 0.0000; neighbours 14 Ce at 3.44–4.87 Å, 4 Sn at 3.44 Å
Sn ×1 at 0.0000 0.0000 0.0000; neighbours 12 Ce at 3.44 Å
Volume 115.6 Å³ per formula unit, formation energy -0.545 eV/atom

### SrCe3
Space group Pm-3m (No. 221), 4 atoms in the conventional cell
Cell: a = 5.326 Å
Sr ×1 at 0.5000 0.5000 0.5000; neighbours 12 Ce at 3.77 Å
Ce ×3 at 0.5000 0.0000 0.0000; neighbours 4 Sr at 3.77 Å, 8 Ce at 3.77 Å
Volume 151.0 Å³ per formula unit, formation energy 0.207 eV/atom

### Sr3Ce
Space group P6_3/mmc (No. 194), 8 atoms in the conventional cell
Cell: a = 8.213 Å, c = 6.665 Å
Sr ×6 at 0.3421 0.1711 0.7500; neighbours 8 Sr at 4.00–4.22 Å, 4 Ce at 4.05–4.11 Å
Ce ×2 at 0.6667 0.3333 0.2500; neighbours 12 Sr at 4.05–4.11 Å
Volume 194.7 Å³ per formula unit, formation energy 0.190 eV/atom

### SrCe3
Space group P6_3/mmc (No. 194), 8 atoms in the conventional cell
Cell: a = 7.644 Å, c = 6.011 Å
Sr ×2 at 0.6667 0.3333 0.2500; neighbours 12 Ce at 3.78–3.82 Å
Ce ×6 at 0.3198 0.1599 0.7500; neighbours 8 Ce at 3.67–3.98 Å, 4 Sr at 3.78–3.82 Å
Volume 152.1 Å³ per formula unit, formation energy 0.208 eV/atom

### Tb3Ce
Space group P-6m2 (No. 187), 4 atoms in the conventional cell
Cell: a = 3.565 Å, c = 11.572 Å
Tb ×1 at 0.0000 0.0000 0.0000; neighbours 12 Tb at 3.51–3.57 Å
Tb ×2 at 0.6667 0.3333 0.7544; neighbours 9 Tb at 3.51–3.57 Å, 3 Ce at 3.59 Å
Ce ×1 at 0.0000 0.0000 0.5000; neighbours 6 Ce at 3.57 Å, 6 Tb at 3.59 Å
Volume 127.4 Å³ per formula unit, formation energy 0.017 eV/atom

### Tb2Ce
Space group R-3m (No. 166), 9 atoms in the conventional cell
Cell: a = 3.565 Å, c = 25.901 Å
Tb ×6 at 0.6667 0.3333 0.5549; neighbours 9 Tb at 3.51–3.56 Å, 3 Ce at 3.55 Å
Ce ×3 at 0.6667 0.3333 0.3333; neighbours 6 Tb at 3.55 Å, 6 Ce at 3.56 Å
Volume 95.0 Å³ per formula unit, formation energy 0.005 eV/atom